Crystal structure (computed, from a machine-learned potential, ±0.07 eV/atom)

### Pu3Ta
Space group I4/mmm (No. 139), 8 atoms in the conventional cell
Cell: a = 4.547 Å, c = 8.777 Å
Pu ×4 at 0.5000 0.0000 0.7500; neighbours 14 Pu at 3.16–4.55 Å, 4 Ta at 3.16 Å
Pu ×2 at 0.0000 0.0000 0.5000; neighbours 12 Pu at 3.16–4.55 Å, 6 Ta at 3.22–4.39 Å
Ta ×2 at 0.5000 0.5000 0.5000; neighbours 14 Pu at 3.16–4.39 Å
Volume 90.7 Å³ per formula unit, formation energy 0.173 eV/atom